# Crystal structure (computed, ±0.7 kcal/mol per atom)

MgAl2O4
Space group P3m1 (No. 156), 42 atoms in the conventional cell
Cell: a = 5.693 Å, c = 13.955 Å
Mg ×1 at 0.3333 0.6667 0.0041; neighbours 4 O at 1.90–1.98 Å
Mg ×1 at 0.0000 0.0000 0.6662; neighbours 4 O at 1.93 Å
Mg ×1 at 0.6667 0.3333 0.9618; neighbours 6 O at 1.99–2.08 Å
Mg ×1 at 0.6667 0.3333 0.5841; neighbours 4 O at 1.93–1.97 Å
Mg ×1 at 0.6667 0.3333 0.3349; neighbours 4 O at 1.91–1.93 Å
Mg ×1 at 0.3333 0.6667 0.2462; neighbours 4 O at 1.94–1.97 Å
Al ×1 at 0.0000 0.0000 0.9145; neighbours 4 O at 1.80 Å
Al ×3 at 0.4978 0.9956 0.7908; neighbours 6 O at 1.90–1.95 Å
Al ×3 at 0.1665 0.3329 0.4573; neighbours 6 O at 1.90–1.92 Å
Al ×1 at 0.3333 0.6667 0.6230; neighbours 6 O at 1.90 Å
Al ×3 at 0.8306 0.6613 0.1260; neighbours 6 O at 1.87–2.03 Å
Al ×1 at 0.0000 0.0000 0.2909; neighbours 6 O at 1.89–1.92 Å
O ×3 at 0.3407 0.1703 0.8670; neighbours 3 Al at 1.81–1.95 Å, 1 Mg at 2.08 Å
O ×1 at 0.6667 0.3333 0.7256; neighbours 3 Al at 1.90 Å, 1 Mg at 1.97 Å
O ×3 at 0.0355 0.5178 0.5369; neighbours 3 Al at 1.90–1.92 Å, 1 Mg at 1.93 Å
O ×3 at 0.1856 0.3712 0.7115; neighbours 3 Al at 1.90 Å, 1 Mg at 1.94 Å
O ×1 at 0.3333 0.6667 0.3873; neighbours 3 Al at 1.91 Å, 1 Mg at 1.97 Å
O ×1 at 0.3333 0.6667 0.8622; neighbours 3 Al at 1.90 Å, 1 Mg at 1.98 Å
O ×3 at 0.7078 0.8539 0.2033; neighbours 3 Al at 1.89 Å, 1 Mg at 1.94 Å
O ×3 at 0.8516 0.7031 0.3798; neighbours 3 Al at 1.90–1.92 Å, 1 Mg at 1.93 Å
O ×1 at 0.0000 0.0000 0.0437; neighbours 4 Al at 1.80–2.03 Å
O ×1 at 0.0000 0.0000 0.5283; neighbours 3 Al at 1.92 Å, 1 Mg at 1.93 Å
O ×3 at 0.5127 0.0254 0.0538; neighbours 2 Al at 1.87 Å, 2 Mg at 1.90–1.99 Å
O ×1 at 0.6667 0.3333 0.1983; neighbours 1 Mg at 1.91 Å, 3 Al at 1.91 Å
Volume 65.3 Å³ per formula unit, formation energy -552 kcal/mol